Average voltages against Li, lowest structures at 0 K (calculated, ±0.4 V)

| composition without Li | step | Li per unit of it | voltage against Li metal (V) |
| --- | --- | --- | --- |
| Mn5Cr3O16 | Li3Mn5Cr3O16 to Li7Mn10Cr6O32 | 3 to 3.5 | 3.91 |
| Mn5Cr3O16 | Li7Mn10Cr6O32 to Li4Mn5Cr3O16 | 3.5 to 4 | 1.57 |


Average voltages against Li, lowest structures at 0 K (±0.13 V)

composition without Li  step                        Li per unit of it  voltage against Li metal (V)
Mn5FeO12                Li3Mn5FeO12 to Li6Mn5FeO12  3 to 6             2.61


Mn5Fe2O12: step Li2Mn5Fe2O12 to Li5Mn5Fe2O12; Li per unit of it 2 to 5; voltage against Li metal 2.52 V; ± 0.13 V. Mn5O8: step Mn5O8 to LiMn5O8; Li per unit of it 0 to 1; voltage against Li metal 3.00 V; ± 0.15 V. Mn5O8: step LiMn5O8 to Li3Mn5O8; Li per unit of it 1 to 3; voltage against Li metal 2.59 V; ± 0.13 V. Mn5O12: step Li7Mn10O24 to Li4Mn5O12; Li per unit of it 3.5 to 4; voltage against Li metal 5.65 V; ± 0.3 V. Mn5O12: step Li4Mn5O12 to Li7Mn5O12; Li per unit of it 4 to 7; voltage against Li metal 3.03 V; ± 0.13 V. Mn5O12: step Li7Mn5O12 to Li9Mn5O12; Li per unit of it 7 to 9; voltage against Li metal 1.37 V; ± 0.15 V. Mn6P7O24: step Mn6P7O24 to LiMn6P7O24; Li per unit of it 0 to 1; voltage against Li metal 4.27 V; ± 0.3 V. Mn7O12: step Mn7O12 to Li5Mn7O12; Li per unit of it 0 to 5; voltage against Li metal 3.03 V; ± 0.12 V. Mn7O16: step Li7Mn14O32 to Li13Mn21O48; Li per unit of it 3.5 to 4.33; voltage against Li metal 4.79 V; ± 0.3 V. Mn7O16: step Li13Mn21O48 to Li9Mn14O32; Li per unit of it 4.33 to 4.5; voltage against Li metal 3.90 V; ± 1.1 V. Mn7O16: step Li9Mn14O32 to Li9Mn7O16; Li per unit of it 4.5 to 9; voltage against Li metal 3.08 V; ± 0.13 V.


{"composition without Li": "Mn7P8O28", "step": "Mn7P8O28 to Li2Mn7P8O28", "Li per unit of it": "0 to 2", "voltage against Li metal (V)": "3.61", "± (V)": "0.19"}
{"composition without Li": "Mn9P16O56", "step": "Li5Mn9P16O56 to Li14Mn9P16O56", "Li per unit of it": "5 to 14", "voltage against Li metal (V)": "4.08", "± (V)": "0.14"}
{"composition without Li": "Mn11FeP12O48", "step": "Mn11FeP12O48 to Li12Mn11FeP12O48", "Li per unit of it": "0 to 12", "voltage against Li metal (V)": "4.03", "± (V)": "0.13"}
{"composition without Li": "Mn15O32", "step": "Li6Mn15O32 to Li9Mn15O32", "Li per unit of it": "6 to 9", "voltage against Li metal (V)": "4.53", "± (V)": "0.17"}
{"composition without Li": "MoO2", "step": "MoO2 to Li11Mo12O24", "Li per unit of it": "0 to 0.92", "voltage against Li metal (V)": "2.37", "± (V)": "0.12"}
{"composition without Li": "MoO2", "step": "Li11Mo12O24 to LiMoO2", "Li per unit of it": "0.92 to 1", "voltage against Li metal (V)": "1.35", "± (V)": "0.3"}
{"composition without Li": "MoO3", "step": "MoO3 to LiMo3O9", "Li per unit of it": "0 to 0.33", "voltage against Li metal (V)": "3.21", "± (V)": "0.15"}
{"composition without Li": "MoO3", "step": "LiMo3O9 to Li2MoO3", "Li per unit of it": "0.33 to 2", "voltage against Li metal (V)": "2.68", "± (V)": "0.12"}